## Crystal structure (calculated, from a machine-learned potential, ±0.7 kcal/mol per atom)

CsMn4Cl9
Space group I4_1/a (No. 88), 56 atoms in the conventional cell, origin choice 2
Cell: a = 11.578 Å, c = 10.265 Å
Cs ×4 at 0.5000 0.7500 0.1250; neighbours 12 Cl at 3.67–3.74 Å
Mn ×16 at 0.8959 0.0432 0.1322; neighbours 6 Cl at 2.45–2.68 Å
Cl ×16 at 0.6986 0.1475 0.6209; neighbours 2 Mn at 2.45–2.47 Å, 2 Cs at 3.67 Å
Cl ×16 at 0.7918 0.8465 0.6310; neighbours 3 Mn at 2.52–2.58 Å, 1 Cs at 3.74 Å
Cl ×4 at 0.0000 0.7500 0.8750; neighbours 4 Mn at 2.68 Å
Volume 344.0 Å³ per formula unit, formation energy −589 kcal/mol

* * *

## Cs2CuJCl6 (Fm-3m), J = Sc, Y and La (±0.03 eV per atom)

compound,a (Å),volume per formula unit (Å³),formation energy from the elements (eV per formula unit)
Cs2CuScCl6,10.118,259.0,-21.27
Cs2CuYCl6,10.348,277.1,-21.96
Cs2CuLaCl6,10.586,296.6,-21.68

* * *

## Crystal structure (±3 kJ/mol per atom)

### Cs2VCl5O4
Space group P1 (No. 1), 12 atoms in the conventional cell
Cell: a = 6.576 Å, b = 7.142 Å, c = 7.402 Å, α = 63.15 °, β = 74.31 °, γ = 89.23 °
Cs ×1 at 0.7759 0.3556 0.3413
Cs ×1 at 0.2481 0.6460 0.7161
V ×1 at 0.9625 0.0110 0.9702
Cl ×1 at 0.6935 0.8551 0.3103
Cl ×1 at 0.2106 0.1679 0.6190
Cl ×1 at 0.7344 0.4036 0.8051
Cl ×1 at 0.3296 0.8175 0.1601
Cl ×1 at 0.7635 0.8333 0.7123
O ×1 at 0.1287 0.7922 0.0709
O ×1 at 0.8450 0.7807 0.9214
O ×1 at 0.7548 0.1549 0.8502
O ×1 at 0.0534 0.1821 0.0232
Volume 296.2 Å³ per formula unit, formation energy -1570 kJ/mol

* * *

## Solid-state reactions, energies at 0 K

2 CsCl + ZrCl4 ⟶ Cs2ZrCl6   -1.49 ± 0.07 eV
UO3 + TeO2 ⟶ UTeO5   -0.52 ± 0.2 eV
SnS + 3 BaS ⟶ Ba3SnS4   -0.09 ± 0.18 eV

* * *

## CsSrCl3 polymorphs (±0.8 kcal/mol)

A) R3c, 172.6 Å³ per formula unit, relative energy 0.7 kcal/mol; a = 7.981 Å, c = 18.776 Å
   Cs (0.333, 0.667, 0.409): 9 Cl at 3.46–3.97 Å
   Sr (0.333, 0.667, 0.661): 6 Cl at 2.84 Å
   Cl (0.099, 0.767, 0.078): 2 Sr at 2.84 Å, 3 Cs at 3.46–3.97 Å

B) P4/mbm, 171.4 Å³ per formula unit, relative energy 0.4 kcal/mol; a = 7.746 Å, c = 5.712 Å
   Cs (0.500, 0.000, 0.000): 12 Cl at 3.49–4.49 Å
   Sr (0.000, 0.000, 0.500): 6 Cl at 2.83–2.86 Å
   Cl (0.000, 0.000, 0.000): 2 Sr at 2.86 Å, 4 Cs at 3.87 Å
   Cl (0.684, 0.184, 0.500): 2 Sr at 2.83 Å, 4 Cs at 3.49–4.49 Å

C) Pnma, 171.8 Å³ per formula unit, relative energy 0.0 kcal/mol; a = 7.954 Å, b = 11.117 Å, c = 7.770 Å
   Cs (0.949, 0.250, 0.013): 9 Cl at 3.45–4.39 Å
   Sr (0.500, 0.000, 0.000): 6 Cl at 2.84 Å
   Cl (0.708, 0.039, 0.294): 2 Sr at 2.85 Å, 3 Cs at 3.46–3.84 Å
   Cl (0.016, 0.250, 0.574): 2 Sr at 2.84 Å, 3 Cs at 3.45–4.39 Å

D) Cm, 176.3 Å³ per formula unit, relative energy 2.5 kcal/mol; a = 7.924 Å, b = 7.937 Å, c = 5.606 Å, β = 90.1 °
   Cs (0.503, 0.500, 0.006): 12 Cl at 3.89–4.03 Å
   Sr (1.000, 0.500, 0.513): 6 Cl at 2.80 Å
   Cl (0.251, 0.251, 0.516): 2 Sr at 2.80 Å, 4 Cs at 3.92–4.01 Å
   Cl (0.994, 0.500, 0.013): 2 Sr at 2.80 Å, 4 Cs at 3.89–4.03 Å

* * *

## Crystal structure (±0.7 kcal/mol per atom)

CsClO4
Space group P4_2/nmc (No. 137), 12 atoms in the conventional cell
Cell: a = 5.470 Å, c = 7.663 Å
Cs ×2; neighbours 12 O at 3.22–3.26 Å, 6 Cl at 3.83–3.87 Å
Cl ×2; neighbours 4 O at 1.44 Å, 6 Cs at 3.83–3.87 Å
O ×8; neighbours 1 Cl at 1.44 Å, 3 Cs at 3.22–3.26 Å
Volume 114.7 Å³ per formula unit, formation energy -109 kcal/mol

* * *

## Crystal structures (±0.05 eV per atom)

Cs2RbGdCl6
Space group Fm-3m (No. 225), 40 atoms in the conventional cell
Cell: a = 11.355 Å
Cs ×8 at 0.2500 0.7500 0.7500
Rb ×4 at 0.0000 0.0000 0.0000
Gd ×4 at 0.0000 0.0000 0.5000
Cl ×24 at 0.7325 0.0000 0.0000
Volume 366.0 Å³ per formula unit, formation energy -24.49 eV per formula unit

---

Cs4MgMn4H16Cl12O8
Space group P2 (No. 3), 45 atoms in the conventional cell
Cell: a = 8.940 Å, b = 8.030 Å, c = 11.222 Å, β = 91.42 °
Cs ×2 at 0.3089 0.9410 0.8883
Cs ×2 at 0.7492 0.0089 0.6002
Mg ×1 at 0.0000 0.1749 0.0000
Mn ×1 at 0.0000 0.5849 0.0000
Mn ×1 at 0.5000 0.4577 0.0000
Mn ×1 at 0.0000 0.4529 0.5000
Mn ×1 at 0.5000 0.5160 0.5000
H ×2 at 0.0202 0.3559 0.1992
H ×2 at 0.4745 0.6587 0.2030
H ×2 at 0.9774 0.6729 0.3066
H ×2 at 0.5209 0.3089 0.3013
H ×2 at 0.1794 0.3564 0.1438
H ×2 at 0.3215 0.6722 0.1361
H ×2 at 0.8200 0.6683 0.3637
H ×2 at 0.6783 0.3064 0.3637
Cl ×2 at 0.2458 0.5142 0.9008
Cl ×2 at 0.7516 0.4790 0.6026
Cl ×2 at 0.0977 0.7760 0.1522
Cl ×2 at 0.4066 0.2332 0.1368
Cl ×2 at 0.9113 0.2282 0.3545
Cl ×2 at 0.5838 0.7524 0.3655
O ×2 at 0.0735 0.3771 0.1257
O ×2 at 0.4279 0.6551 0.1236
O ×2 at 0.9264 0.6548 0.3810
O ×2 at 0.5719 0.3185 0.3786
Volume 805.3 Å³ per formula unit, formation energy -64.80 eV per formula unit

* * *

## CsClO4 polymorphs (±0.9 kcal/mol)

1) P4_2/nmc, 114.7 Å³ per formula unit, energy above the lowest 0.6 kcal/mol; a = 5.470 Å, c = 7.663 Å; origin choice 2
   Cs (0.250, 0.750, 0.250): 12 O at 3.22–3.26 Å, 6 Cl at 3.83–3.87 Å
   Cl (0.250, 0.750, 0.750): 4 O at 1.44 Å, 6 Cs at 3.83–3.87 Å
   O (0.465, 0.750, 0.859): 1 Cl at 1.44 Å, 3 Cs at 3.22–3.26 Å

2) F-43m, 117.2 Å³ per formula unit, energy above the lowest 2.6 kcal/mol; a = 7.768 Å
   Cs (0.500, 0.500, 0.000): 12 O at 3.27 Å, 6 Cl at 3.88 Å
   Cl (0.500, 0.000, 0.000): 4 O at 1.44 Å, 6 Cs at 3.88 Å
   O (0.393, 0.393, 0.393): 1 Cl at 1.44 Å, 3 Cs at 3.27 Å

3) Pnma, 111.0 Å³ per formula unit, energy above the lowest 0.0 kcal/mol; a = 9.812 Å, b = 5.848 Å, c = 7.737 Å
   Cs (0.189, 0.250, 0.338): 12 O at 3.12–3.55 Å, 6 Cl at 3.81–4.34 Å
   Cl (0.558, 0.250, 0.698): 4 O at 1.44 Å, 6 Cs at 3.81–4.34 Å
   O (0.075, 0.750, 0.121): 1 Cl at 1.44 Å, 3 Cs at 3.19–3.55 Å
   O (0.926, 0.549, 0.305): 1 Cl at 1.45 Å, 3 Cs at 3.12–3.20 Å
   O (0.162, 0.250, 0.934): 1 Cl at 1.44 Å, 3 Cs at 3.14–3.35 Å